Ternary fluorides from TlF3 and fluorides of the alkali metals (calculated, ±7 kJ/mol)

element: K, Rb, Cs
reaction: 3 KF + TlF3 → K3TlF6, 3 RbF + TlF3 → Rb3TlF6, 3 CsF + TlF3 → Cs3TlF6
reaction energy per formula unit formed (kJ/mol): -98, -64, -99

---

Ternary fluorides from SbF3 and fluorides of the alkali metals

element  reaction                 reaction energy per formula unit formed (kJ/mol)
Li       LiF + 2 SbF3 -> LiSb2F7  -4
K        KF + 2 SbF3 -> KSb2F7    -73
Rb       RbF + 2 SbF3 -> RbSb2F7  -85
Cs       CsF + 2 SbF3 -> CsSb2F7  -95

---

Ternary fluorides from RbF and fluorides of group 9 (±1.7 kcal/mol)

- Co: reaction CoF3 + 3 RbF → Rb3CoF6, reaction energy per formula unit formed −33 kcal/mol
- Rh: reaction RhF3 + 3 RbF → Rb3RhF6, reaction energy per formula unit formed −34 kcal/mol
- Ir: reaction IrF3 + 3 RbF → Rb3IrF6, reaction energy per formula unit formed −32 kcal/mol

---

Ternary fluorides from TeF4 and fluorides of the alkali metals (±20 kJ/mol)

element  reaction             reaction energy per formula unit formed (kJ/mol)
Na       NaF + TeF4 = NaTeF5  -49
K        KF + TeF4 = KTeF5    -93
Rb       RbF + TeF4 = RbTeF5  -104
Cs       CsF + TeF4 = CsTeF5  -114